Crystal structure (calculated, from a machine-learned potential, ±3 kJ/mol per atom)

RuC4I2O4
Space group C2/c (No. 15), 44 atoms in the conventional cell
Cell: a = 7.063 Å, b = 10.794 Å, c = 12.502 Å, β = 92.49 °
Ru ×4 at 0.5000 0.4870 0.2500; neighbours 4 C at 1.93–1.98 Å, 2 I at 2.73 Å
C ×8 at 0.2322 0.0011 0.3442; neighbours 1 O at 1.13 Å, 1 Ru at 1.98 Å
C ×8 at 0.6137 0.6339 0.6590; neighbours 1 O at 1.13 Å, 1 Ru at 1.93 Å
I ×8 at 0.6601 0.3377 0.6246; neighbours 1 Ru at 2.73 Å
O ×8 at 0.3188 0.7035 0.8952; neighbours 1 C at 1.13 Å
O ×8 at 0.6351 0.0134 0.1035; neighbours 1 C at 1.13 Å
Volume 238.1 Å³ per formula unit, formation energy -760 kJ/mol